Crystal structure (calculated, from a machine-learned potential, ±3 kJ/mol per atom)

Cs2PrCl5
Space group Pnma (No. 62), 32 atoms in the conventional cell
Cell: a = 13.521 Å, b = 9.064 Å, c = 8.400 Å
Cs ×8 at 0.1696 0.0076 0.4368
Pr ×4 at 0.4954 0.7500 0.4336
Cl ×4 at 0.3244 0.7500 0.6083
Cl ×8 at 0.4338 0.0426 0.3380
Cl ×4 at 0.4871 0.7500 0.1049
Cl ×4 at 0.1924 0.7500 0.1454
Volume 257.4 Å³ per formula unit, formation energy -1972 kJ/mol